# YCrO4 polymorphs (computed, ±7 meV/atom)

1) Fddd, 78.4 Å³ per formula unit, relative energy 0 meV/atom; a = 6.229 Å, b = 9.912 Å, c = 10.152 Å
   Y: 8 O at 2.30–2.40 Å
   Cr: 4 O at 1.70 Å
   O: 1 Cr at 1.70 Å, 2 Y at 2.30–2.40 Å

2) I4_1/a, 69.8 Å³ per formula unit, relative energy 2 meV/atom; a = 4.986 Å, c = 11.224 Å
   Y: 8 O at 2.32–2.39 Å
   Cr: 4 O at 1.71 Å
   O: 1 Cr at 1.71 Å, 2 Y at 2.32–2.39 Å

3) C222, 78.4 Å³ per formula unit, relative energy 1 meV/atom; a = 6.229 Å, b = 10.106 Å, c = 9.966 Å
   Y: 8 O at 2.30–2.41 Å
   Cr: 4 O at 1.70 Å
   O: 1 Cr at 1.70 Å, 2 Y at 2.30–2.41 Å


# Sr2MgYCrO6 polymorphs

1) P1, 149.3 Å³ per formula unit, relative energy 0 meV/atom; a = 5.680 Å, b = 5.708 Å, c = 6.108 Å, α = 62.2 °, β = 86.6 °, γ = 60.8 °
   Sr: 7 to 9 O at 2.25–3.31 Å
   Y: 6 O at 2.11–2.79 Å
   Mg: 5 O at 1.90–2.16 Å
   Cr: 6 O at 1.94–2.23 Å
   O: 0 to 1 Mg at 1.90–2.16 Å, 1 Cr at 1.94–2.23 Å, 1 Y at 2.11–2.79 Å, 2 to 3 Sr at 2.25–3.31 Å

2) Immm, 149.9 Å³ per formula unit, relative energy 84 meV/atom; a = 5.741 Å, b = 5.783 Å, c = 9.030 Å
   Sr: 8 O at 2.68–2.95 Å
   Y: 6 O at 2.14–2.36 Å
   Mg: 4 O at 1.99 Å
   Cr: 6 O at 1.94–2.15 Å
   O: 1 Cr at 1.94–2.15 Å, 0 to 1 Mg at 1.99 Å, 1 Y at 2.14–2.36 Å, 2 to 4 Sr at 2.68–2.95 Å


# Y2Cr3O9 polymorphs (±2 kcal/mol)

A) P2_1/c, 152.9 Å³ per formula unit, relative energy 0.2 kcal/mol; a = 7.444 Å, b = 5.149 Å, c = 15.958 Å, β = 90.2 °
   Y: 10 O at 2.22–3.14 Å
   Cr: 6 O at 1.77–2.02 Å
   O: 2 Cr at 1.77–2.02 Å, 2 to 3 Y at 2.22–3.14 Å
B) P4/mmm, 155.6 Å³ per formula unit, relative energy 14.0 kcal/mol; a = 3.743 Å, c = 11.106 Å
   Y: 12 O at 2.36–2.75 Å
   Cr: 6 O at 1.72–2.01 Å
   O: 2 Cr at 1.72–2.01 Å, 0 to 4 Y at 2.36–2.75 Å
C) P1, 153.0 Å³ per formula unit, relative energy 0.0 kcal/mol; a = 5.151 Å, b = 7.457 Å, c = 15.933 Å, α = 90.1 °, β = 90.0 °, γ = 90.0 °
   Y: 10 O at 2.21–3.18 Å
   Cr: 6 O at 1.77–2.04 Å
   O: 2 Cr at 1.77–2.04 Å, 2 to 3 Y at 2.21–3.18 Å


# CuYO3 polymorphs (±7 meV/atom)

a) Pnma, 55.9 Å³ per formula unit, energy above the lowest 0 meV/atom
   Y: 8 O at 2.29–2.47 Å
   Cu: 6 O at 1.83–2.44 Å
   O: 2 Cu at 1.83–2.44 Å, 2 to 3 Y at 2.29–2.47 Å
b) Pm-3m, 52.1 Å³ per formula unit, energy above the lowest 241 meV/atom
   Y: 12 O at 2.64 Å
   Cu: 6 O at 1.87 Å
   O: 2 Cu at 1.87 Å, 4 Y at 2.64 Å
c) Cmc2_1, 61.4 Å³ per formula unit, energy above the lowest 22 meV/atom
   Y: 8 O at 2.26–3.17 Å
   Cu: 4 O at 1.81–1.89 Å
   O: 1 to 2 Cu at 1.81–1.89 Å, 2 to 3 Y at 2.26–3.17 Å


# Cu2Y2O5 polymorphs (±1.4 kcal/mol)

A) Pna2_1, 116.6 Å³ per formula unit, relative energy 0.0 kcal/mol; a = 10.772 Å, b = 3.485 Å, c = 12.422 Å
   Y: 6 O at 2.21–2.30 Å
   Cu: 4 O at 1.93–1.99 Å
   O: 1 to 2 Cu at 1.93–1.99 Å, 2 to 3 Y at 2.21–2.30 Å
B) Pnma, 123.0 Å³ per formula unit, relative energy 7.2 kcal/mol; a = 6.183 Å, b = 11.182 Å, c = 7.114 Å
   Y: 7 O at 2.25–2.54 Å
   Cu: 3 to 4 O at 1.83–2.01 Å
   O: 1 to 3 Cu at 1.83–2.01 Å, 2 to 3 Y at 2.25–2.54 Å


# YCuSi polymorphs (±7 meV/atom)

1) P6_3/mmc, 54.9 Å³ per formula unit, energy above the lowest 0 meV/atom; a = 4.125 Å, c = 7.452 Å
   Y (0.000, 0.000, 0.500): 6 Cu at 3.02 Å, 6 Si at 3.02 Å, 8 Y at 3.73–4.13 Å
   Cu (0.333, 0.667, 0.250): 3 Si at 2.38 Å, 6 Y at 3.02 Å
   Si (0.667, 0.333, 0.250): 3 Cu at 2.38 Å, 6 Y at 3.02 Å

2) P-6m2, 54.7 Å³ per formula unit, energy above the lowest 47 meV/atom; a = 4.108 Å, c = 3.743 Å
   Y (0.333, 0.667, 0.000): 6 Si at 3.02 Å, 6 Cu at 3.02 Å, 8 Y at 3.74–4.11 Å
   Cu (0.667, 0.333, 0.500): 3 Si at 2.37 Å, 6 Y at 3.02 Å
   Si (0.000, 0.000, 0.500): 3 Cu at 2.37 Å, 6 Y at 3.02 Å


# MYCu2 (Fm-3m), M = Gd, Dy, Ho, Er and Lu (±0.05 eV per atom)

compound,a (Å),M–Cu distance (Å),formation energy from the elements (eV per formula unit)
GdYCu2,6.950,3.01,-0.77
DyYCu2,6.904,2.99,-0.88
HoYCu2,6.890,2.98,-0.92
ErYCu2,6.874,2.98,-0.93
LuYCu2,6.841,2.96,-0.93


# Cu3Y2O6 polymorphs (±7 kJ/mol)

a) P-1, 130.7 Å³ per formula unit, energy above the lowest 0.0 kJ/mol
   Y: 7 O at 2.21–2.53 Å
   Cu: 4 O at 1.85–2.06 Å
   O: 2 Cu at 1.85–2.06 Å, 2 to 3 Y at 2.21–2.53 Å

b) Cc, 130.7 Å³ per formula unit, energy above the lowest 83.2 kJ/mol
   Y: 7 O at 2.24–2.52 Å
   Cu: 3 to 5 O at 1.84–2.24 Å
   O: 1 to 3 Cu at 1.84–2.24 Å, 2 to 3 Y at 2.24–2.52 Å